# Relaxed crystal structure (computed, from a machine-learned potential, ±0.05 eV per atom)

### FeH16C4N8S4Cl2
Space group P4_2/n (No. 86), 140 atoms in the conventional cell, origin choice 2
Cell: a = 13.541 Å, c = 8.830 Å
Fe ×4 at 0.0000 0.0000 0.5000
H ×8 at 0.6672 0.7955 0.4681
H ×8 at 0.6066 0.8795 0.3504
H ×8 at 0.6915 0.0093 0.2435
H ×8 at 0.8067 0.0399 0.3177
H ×8 at 0.0876 0.6008 0.5728
H ×8 at 0.1668 0.6607 0.4464
H ×8 at 0.9926 0.8214 0.7213
H ×8 at 0.9907 0.6927 0.7346
C ×8 at 0.7489 0.9141 0.4017
C ×8 at 0.0798 0.7511 0.5700
S ×8 at 0.8494 0.8826 0.5103
S ×8 at 0.1209 0.8558 0.4790
N ×8 at 0.6681 0.8590 0.4076
N ×8 at 0.7502 0.9914 0.3092
N ×8 at 0.1124 0.6638 0.5239
N ×8 at 0.0159 0.7548 0.6836
Cl ×8 at 0.9985 0.9890 0.7772
Volume 404.7 Å³ per formula unit, formation energy -10.30 eV per formula unit
Same arrangement of atoms: MnH16C4N8S4Cl2